Relaxed crystal structure (computed, from a machine-learned potential, ±0.03 eV per atom)

### MgSb4O9
Space group P-1 (No. 2), 28 atoms in the conventional cell
Cell: a = 5.180 Å, b = 9.022 Å, c = 9.380 Å, α = 93.41 °, β = 98.47 °, γ = 104.42 °
Mg ×2 at 0.1661 0.8445 0.2363
Sb ×2 at 0.6726 0.4955 0.1862
Sb ×2 at 0.3243 0.1180 0.0064
Sb ×2 at 0.7767 0.5466 0.5820
Sb ×2 at 0.1513 0.9429 0.6326
O ×2 at 0.9694 0.2671 0.3245
O ×2 at 0.5183 0.3606 0.4715
O ×2 at 0.6659 0.4711 0.7601
O ×2 at 0.5199 0.9946 0.6587
O ×2 at 0.6654 0.1091 0.9440
O ×2 at 0.9254 0.9924 0.1757
O ×2 at 0.0006 0.8831 0.4237
O ×2 at 0.8076 0.6950 0.1324
O ×2 at 0.9270 0.5626 0.3868
Volume 208.9 Å³ per formula unit, formation energy −22.63 eV per formula unit


Relaxed crystal structure (±3 kJ/mol per atom)

MgSb2O6
Space group P4_2/mnm (No. 136), 18 atoms in the conventional cell
Cell: a = 4.636 Å, c = 9.207 Å
Mg ×2; neighbours 6 O at 2.03–2.05 Å
Sb ×4; neighbours 6 O at 1.97–1.98 Å
O ×8; neighbours 2 Sb at 1.97 Å, 1 Mg at 2.05 Å
O ×4; neighbours 2 Sb at 1.98 Å, 1 Mg at 2.03 Å
Volume 98.9 Å³ per formula unit, formation energy -1790 kJ/mol